# Polymorphs of Na2MgSm2Ti3O10 (computed, machine-learned potential, ±3 kcal/mol)

a) Cm, 243.4 Å³ per formula unit, energy above the lowest 5.0 kcal/mol; a = 5.335 Å, b = 5.335 Å, c = 17.300 Å, β = 98.6 °
   Na: 5 to 9 O at 2.20–2.92 Å
   Sm: 8 to 12 O at 2.47–2.85 Å
   Mg: 4 O at 2.08 Å
   Ti: 5 to 6 O at 1.74–2.23 Å
   O: 1 to 2 Ti at 1.74–2.23 Å, 0 to 4 Sm at 2.47–2.85 Å, 0 to 5 Na at 2.20–2.92 Å, 0 to 2 Mg at 2.08 Å

b) I-4m2, 201.2 Å³ per formula unit, energy above the lowest 0.0 kcal/mol; a = 3.891 Å, c = 26.577 Å
   Na: 9 O at 2.25–2.88 Å
   Sm: 12 O at 2.67–2.80 Å
   Mg: 4 O at 2.08 Å
   Ti: 6 O at 1.93–1.99 Å
   O: 1 to 2 Ti at 1.93–1.99 Å, 0 to 5 Na at 2.25–2.88 Å, 0 to 4 Sm at 2.67–2.80 Å, 0 to 2 Mg at 2.08 Å

c) Imm2, 249.5 Å³ per formula unit, energy above the lowest 24.1 kcal/mol; a = 4.064 Å, b = 32.240 Å, c = 3.809 Å
   Na: 4 O at 2.25–2.67 Å
   Sm: 7 O at 2.28–3.27 Å
   Mg: 4 O at 1.90–2.03 Å
   Ti: 5 to 6 O at 1.74–2.08 Å
   O: 1 to 2 Ti at 1.74–2.08 Å, 0 to 2 Sm at 2.28–3.27 Å, 0 to 3 Na at 2.25–2.67 Å, 0 to 2 Mg at 1.90–2.03 Å

* * *

# Polymorphs of Na2MgTiO3 (±5 kJ/mol)

A) Pm, 88.3 Å³ per formula unit, energy above the lowest 0.0 kJ/mol
   Na: 5 O at 2.38–2.45 Å
   Na: 4 O at 2.33–2.44 Å
   Mg: 4 O at 1.99–2.13 Å
   Ti: 5 O at 2.02–2.04 Å
   O: 2 Ti at 2.03 Å, 1 Mg at 2.13 Å, 3 Na at 2.38–2.42 Å
   O: 2 Ti at 2.02 Å, 1 Mg at 2.13 Å, 3 Na at 2.44 Å
   O: 2 Mg at 1.99 Å, 1 Ti at 2.04 Å, 3 Na at 2.33–2.38 Å

B) Cm, 88.6 Å³ per formula unit, energy above the lowest 84.0 kJ/mol
   Na: 4 O at 2.28–2.43 Å
   Na: 5 O at 2.29–2.61 Å
   Mg: 4 O at 2.03–2.10 Å
   Ti: 5 O at 1.85–2.19 Å
   O: 1 Mg at 2.03 Å, 2 Ti at 2.09 Å, 3 Na at 2.43–2.61 Å
   O: 2 Mg at 2.06 Å, 2 Ti at 2.19 Å, 2 Na at 2.36–2.52 Å
   O: 1 Ti at 1.85 Å, 1 Mg at 2.10 Å, 4 Na at 2.28 Å